Relaxed crystal structures (calculated, machine-learned potential, ±0.05 eV/atom)

### SrWP2O8
Space group P-1 (No. 2), 24 atoms in the conventional cell
Cell: a = 5.543 Å, b = 6.593 Å, c = 9.349 Å, α = 107.55 °, β = 104.19 °, γ = 96.55 °
Sr ×2 at 0.2901 0.7471 0.0352; neighbours 9 O at 2.36–3.10 Å
P ×2 at 0.3843 0.4387 0.2344; neighbours 4 O at 1.50–1.57 Å
P ×2 at 0.8845 0.0309 0.2981; neighbours 4 O at 1.49–1.61 Å
W ×2 at 0.6088 0.8767 0.5593; neighbours 6 O at 1.90–2.10 Å, 1 W at 2.49 Å
O ×2 at 0.8743 0.5768 0.8699; neighbours 1 P at 1.50 Å, 2 Sr at 2.36–2.70 Å
O ×2 at 0.5857 0.5093 0.1673; neighbours 1 P at 1.50 Å, 2 Sr at 2.43–2.73 Å
O ×2 at 0.5854 0.7815 0.7381; neighbours 1 P at 1.57 Å, 1 W at 1.98 Å, 1 Sr at 3.07 Å
O ×2 at 0.9138 0.1176 0.6979; neighbours 1 P at 1.57 Å, 1 W at 2.03 Å, 1 Sr at 2.93 Å
O ×2 at 0.9464 0.7568 0.5797; neighbours 1 P at 1.53 Å, 1 W at 2.10 Å
O ×2 at 0.2478 0.9877 0.8659; neighbours 1 P at 1.49 Å, 2 Sr at 2.55–2.70 Å
O ×2 at 0.4267 0.6083 0.4011; neighbours 1 P at 1.56 Å, 1 W at 1.90 Å
O ×2 at 0.6658 0.9620 0.3701; neighbours 1 P at 1.61 Å, 2 W at 2.08 Å, 1 Sr at 3.10 Å
Volume 154.6 Å³ per formula unit, formation energy −2.547 eV/atom

### CoH2BPO6
Space group P3_121 (No. 152), 66 atoms in the conventional cell
Cell: a = 7.422 Å, c = 12.670 Å
Co ×3 at 0.0000 0.1364 0.1667; neighbours 6 O at 2.05–2.13 Å
Co ×3 at 0.2370 0.0000 0.3333; neighbours 6 O at 2.06–2.14 Å
B ×6 at 0.5699 0.2603 0.9576; neighbours 4 O at 1.45–1.50 Å
P ×6 at 0.2524 0.9332 0.0715; neighbours 4 O at 1.51–1.55 Å
H ×6 at 0.2968 0.7317 0.2443; neighbours 1 O at 0.97 Å
H ×6 at 0.6453 0.1118 0.1649; neighbours 1 O at 0.97 Å
O ×6 at 0.3330 0.7849 0.3158; neighbours 1 H at 0.97 Å, 1 B at 1.45 Å, 1 Co at 2.06 Å
O ×6 at 0.7545 0.1685 0.2172; neighbours 1 H at 0.97 Å, 1 B at 1.45 Å, 1 Co at 2.05 Å
O ×6 at 0.2161 0.0272 0.1697; neighbours 1 P at 1.52 Å, 2 Co at 2.10–2.13 Å
O ×6 at 0.4756 0.0791 0.0292; neighbours 1 B at 1.48 Å, 1 P at 1.55 Å
O ×6 at 0.2474 0.7313 0.1075; neighbours 1 B at 1.50 Å, 1 P at 1.55 Å
O ×6 at 0.0919 0.8844 0.9863; neighbours 1 P at 1.51 Å, 2 Co at 2.08–2.14 Å
Volume 100.7 Å³ per formula unit, formation energy −2.028 eV/atom
Same arrangement of atoms: FeH2BPO6

### PrCuSn2
Space group Cmcm (No. 63), 16 atoms in the conventional cell
Cell: a = 4.388 Å, b = 18.662 Å, c = 4.494 Å
Pr ×4 at 0.5000 0.6051 0.2500; neighbours 10 Sn at 3.35–3.53 Å, 5 Cu at 3.40–4.10 Å, 6 Pr at 4.39–4.52 Å
Cu ×4 at 0.5000 0.8250 0.2500; neighbours 5 Sn at 2.47–2.64 Å, 5 Pr at 3.40–4.10 Å
Sn ×4 at 0.5000 0.9571 0.2500; neighbours 1 Cu at 2.47 Å, 2 Sn at 2.76 Å, 6 Pr at 3.35–3.53 Å
Sn ×4 at 0.0000 0.7490 0.2500; neighbours 4 Cu at 2.61–2.64 Å, 4 Sn at 3.14 Å, 4 Pr at 3.47–3.53 Å
Volume 92.0 Å³ per formula unit, formation energy −0.621 eV/atom

* * *

Al3Ge
Space group I4/mmm (No. 139), 8 atoms in the conventional cell
Cell: a = 4.011 Å, c = 8.311 Å
Al ×4 at 0.0000 0.5000 0.2500; neighbours 8 Al at 2.84–2.89 Å, 4 Ge at 2.89 Å
Al ×2 at 0.5000 0.5000 0.0000; neighbours 4 Ge at 2.84 Å, 8 Al at 2.89 Å
Ge ×2 at 0.0000 0.0000 0.0000; neighbours 12 Al at 2.84–2.89 Å
Volume 66.8 Å³ per formula unit, formation energy 0.114 eV/atom

CaCuAs
Space group P6_3/mmc (No. 194), 6 atoms in the conventional cell
Cell: a = 4.177 Å, c = 7.821 Å
Ca ×2 at 0.0000 0.0000 0.5000; neighbours 6 Cu at 3.10 Å, 6 As at 3.10 Å, 8 Ca at 3.91–4.18 Å
Cu ×2 at 0.3333 0.6667 0.2500; neighbours 3 As at 2.41 Å, 6 Ca at 3.10 Å
As ×2 at 0.6667 0.3333 0.2500; neighbours 3 Cu at 2.41 Å, 6 Ca at 3.10 Å
Volume 59.1 Å³ per formula unit, formation energy -0.934 eV/atom

MgMn4Ti2O12
Space group P1 (No. 1), 19 atoms in the conventional cell
Cell: a = 4.999 Å, b = 5.100 Å, c = 9.602 Å, α = 96.57 °, β = 94.94 °, γ = 119.03 °
Mg ×1 at 0.9351 0.2457 0.7535; neighbours 6 O at 2.05–2.19 Å
Ti ×1 at 0.0046 0.0145 0.0334; neighbours 6 O at 1.83–2.21 Å, 2 Mn at 2.86–2.89 Å
Ti ×1 at 0.4885 0.4827 0.4805; neighbours 6 O at 1.85–2.11 Å, 2 Mn at 2.86–2.89 Å
Mn ×1 at 0.8329 0.1554 0.4744; neighbours 6 O at 1.86–1.94 Å, 1 Ti at 2.86 Å
Mn ×1 at 0.6685 0.3311 0.0061; neighbours 6 O at 1.88–1.95 Å, 1 Ti at 2.86 Å
Mn ×1 at 0.3384 0.6688 0.0117; neighbours 6 O at 1.91–2.23 Å, 1 Ti at 2.89 Å
Mn ×1 at 0.1742 0.8310 0.4987; neighbours 6 O at 1.93–2.16 Å, 1 Ti at 2.89 Å
O ×1 at 0.6741 0.0041 0.8949; neighbours 2 Mn at 1.89–2.23 Å, 1 Ti at 2.01 Å, 1 Mg at 2.05 Å
O ×1 at 0.3839 0.0455 0.1058; neighbours 1 Ti at 1.89 Å, 2 Mn at 1.90–1.92 Å
O ×1 at 0.5641 0.2000 0.5960; neighbours 2 Mn at 1.93–1.98 Å, 1 Ti at 2.07 Å, 1 Mg at 2.19 Å
O ×1 at 0.8062 0.4598 0.3923; neighbours 2 Mn at 1.87–1.97 Å, 1 Ti at 1.91 Å
O ×1 at 0.1350 0.1440 0.3769; neighbours 1 Ti at 1.85 Å, 2 Mn at 1.86–2.16 Å
O ×1 at 0.2930 0.2972 0.9054; neighbours 2 Mn at 1.95 Å, 1 Ti at 2.09 Å, 1 Mg at 2.10 Å
O ×1 at 0.7016 0.6942 0.1093; neighbours 1 Ti at 1.89 Å, 2 Mn at 1.91 Å
O ×1 at 0.0020 0.3502 0.1216; neighbours 1 Ti at 1.83 Å, 2 Mn at 1.88–2.15 Å
O ×1 at 0.8763 0.8897 0.5933; neighbours 2 Mn at 1.93 Å, 1 Ti at 2.11 Å, 1 Mg at 2.12 Å
O ×1 at 0.1858 0.4812 0.6026; neighbours 2 Mn at 1.92–2.16 Å, 1 Ti at 1.99 Å, 1 Mg at 2.09 Å
O ×1 at 0.4609 0.7883 0.3896; neighbours 2 Mn at 1.91–1.93 Å, 1 Ti at 1.93 Å
O ×1 at 0.9626 0.6042 0.9039; neighbours 2 Mn at 1.91 Å, 1 Mg at 2.14 Å, 1 Ti at 2.21 Å
Volume 209.8 Å³ per formula unit, formation energy -2.374 eV/atom

Li4MnO2F2
Space group P2_1/c (No. 14), 18 atoms in the conventional cell
Cell: a = 5.907 Å, b = 4.935 Å, c = 6.009 Å, β = 100.45 °
Li ×4 at 0.3341 0.5254 0.0759; neighbours 3 O at 1.93–2.01 Å, 1 F at 1.97 Å
Li ×4 at 0.1069 0.0126 0.2032; neighbours 1 O at 1.87 Å, 3 F at 1.90–1.92 Å
Mn ×2 at 0.5000 0.5000 0.5000; neighbours 4 O at 2.04–2.21 Å, 2 F at 2.49 Å
O ×4 at 0.6195 0.3176 0.2064; neighbours 4 Li at 1.87–2.01 Å, 2 Mn at 2.04–2.21 Å
F ×4 at 0.8788 0.7663 0.0529; neighbours 4 Li at 1.90–1.97 Å, 1 Mn at 2.49 Å
Volume 86.1 Å³ per formula unit, formation energy -2.458 eV/atom

Tc2ReGa
Space group Fm-3m (No. 225), 16 atoms in the conventional cell
Cell: a = 6.109 Å
Ga ×4 at 0.0000 0.5000 0.5000; neighbours 8 Tc at 2.65 Å, 6 Re at 3.05 Å
Re ×4 at 0.5000 0.5000 0.5000; neighbours 8 Tc at 2.65 Å, 6 Ga at 3.05 Å
Tc ×8 at 0.7500 0.2500 0.2500; neighbours 4 Ga at 2.65 Å, 4 Re at 2.65 Å, 6 Tc at 3.05 Å
Volume 57.0 Å³ per formula unit, formation energy -0.047 eV/atom

DyPdBi
Space group F-43m (No. 216), 12 atoms in the conventional cell
Cell: a = 6.604 Å
Dy ×4 at 0.2500 0.2500 0.7500; neighbours 4 Pd at 2.86 Å, 6 Bi at 3.30 Å, 12 Dy at 4.67 Å
Bi ×4 at 0.7500 0.7500 0.2500; neighbours 4 Pd at 2.86 Å, 6 Dy at 3.30 Å
Pd ×4 at 0.5000 0.5000 0.5000; neighbours 4 Dy at 2.86 Å, 4 Bi at 2.86 Å
Volume 72.0 Å³ per formula unit, formation energy -1.068 eV/atom